## Crystal structure (calculated, from a machine-learned potential, ±0.05 eV per atom)

### Ni3SnN
Space group Pm-3m (No. 221), 5 atoms in the conventional cell
Cell: a = 3.876 Å
Ni ×3 at 0.5000 0.0000 0.0000; neighbours 2 N at 1.94 Å, 4 Sn at 2.74 Å, 8 Ni at 2.74 Å
Sn ×1 at 0.5000 0.5000 0.5000; neighbours 12 Ni at 2.74 Å
N ×1 at 0.0000 0.0000 0.0000; neighbours 6 Ni at 1.94 Å
Volume 58.2 Å³ per formula unit, formation energy -0.44 eV per formula unit